## Crystal structures of Sm2Se3 (computed, from a machine-learned potential, ±7 meV/atom)

A) I-42d, 124.4 Å³ per formula unit, energy above the lowest 18 meV/atom; a = 8.720 Å, c = 26.167 Å
   Sm (0.134, 0.258, 0.460): 8 Se at 2.89–3.24 Å
   Sm (0.500, 0.000, 0.416): 8 Se at 2.91–3.10 Å
   Sm (0.250, 0.620, 0.375): 8 Se at 2.91–3.17 Å
   Se (0.824, 0.071, 0.433): 6 Sm at 2.92–3.24 Å
   Se (0.428, 0.319, 0.396): 5 Sm at 2.89–3.11 Å
   Se (0.326, 0.580, 0.266): 5 Sm at 2.89–3.10 Å

B) Pnma, 125.6 Å³ per formula unit, energy above the lowest 0 meV/atom; a = 11.224 Å, b = 4.085 Å, c = 10.957 Å
   Sm (0.693, 0.750, 0.995): 8 Se at 2.99–3.45 Å
   Sm (0.511, 0.750, 0.313): 7 Se at 2.90–2.95 Å
   Se (0.880, 0.250, 0.055): 5 Sm at 2.90–3.00 Å
   Se (0.454, 0.750, 0.874): 5 Sm at 2.92–3.00 Å
   Se (0.772, 0.750, 0.300): 5 Sm at 2.94–3.45 Å


## Crystal structures of Sm2TeO6

a) P321, 127.6 Å³ per formula unit, energy above the lowest 25 meV/atom; a = 9.119 Å, c = 5.318 Å
   Sm: 6 to 8 O at 2.26–3.10 Å
   Te: 6 O at 1.92 Å
   O: 1 Te at 1.92 Å, 2 to 3 Sm at 2.26–3.10 Å

b) P4_2/mnm, 127.9 Å³ per formula unit, energy above the lowest 107 meV/atom; a = 5.005 Å, c = 10.215 Å
   Sm: 6 O at 2.28–2.35 Å
   Te: 6 O at 1.92 Å
   O: 1 Te at 1.92 Å, 2 Sm at 2.28–2.35 Å

c) P2_12_12_1, 123.6 Å³ per formula unit, energy above the lowest 0 meV/atom; a = 5.347 Å, b = 9.186 Å, c = 10.066 Å
   Sm: 7 to 8 O at 2.28–3.13 Å
   Te: 6 O at 1.89–1.95 Å
   O: 1 Te at 1.89–1.95 Å, 2 to 3 Sm at 2.28–3.13 Å


## Crystal structures of Sm2TiO5

a) Pnma, 112.2 Å³ per formula unit, relative energy 0 meV/atom; a = 10.529 Å, b = 3.768 Å, c = 11.309 Å
   Sm (0.609, 0.750, 0.779): 7 O at 2.31–2.45 Å
   Sm (0.637, 0.750, 0.442): 7 O at 2.36–2.41 Å
   Ti (0.680, 0.750, 0.122): 5 O at 1.77–1.97 Å
   O (0.507, 0.250, 0.396): 4 Sm at 2.33–2.38 Å
   O (0.516, 0.750, 0.157): 1 Ti at 1.77 Å, 2 Sm at 2.41 Å
   O (0.725, 0.750, 0.960): 1 Ti at 1.89 Å, 3 Sm at 2.38 Å
   O (0.735, 0.250, 0.119): 2 Ti at 1.97 Å, 2 Sm at 2.41–2.45 Å
   O (0.736, 0.250, 0.770): 1 Ti at 1.90 Å, 3 Sm at 2.31–2.36 Å
b) Pnma, 108.1 Å³ per formula unit, relative energy 46 meV/atom; a = 7.531 Å, b = 3.661 Å, c = 15.680 Å
   Sm (0.646, 0.250, 0.574): 8 O at 2.28–3.24 Å
   Sm (0.615, 0.250, 0.238): 6 O at 2.26–2.38 Å
   Ti (0.646, 0.250, 0.917): 5 O at 1.81–1.97 Å
   O (0.616, 0.750, 0.670): 4 Sm at 2.26–2.38 Å
   O (0.613, 0.750, 0.953): 2 Ti at 1.93 Å, 1 Sm at 2.64 Å
   O (0.580, 0.750, 0.147): 1 Ti at 1.97 Å, 3 Sm at 2.34–2.36 Å
   O (0.643, 0.750, 0.487): 1 Ti at 1.94 Å, 3 Sm at 2.28–2.38 Å
   O (0.775, 0.250, 0.820): 1 Ti at 1.81 Å, 3 Sm at 2.38–3.24 Å


## Crystal structures of Sm2V2O7 (±7 kJ/mol)

1) Fd-3m, 128.4 Å³ per formula unit, relative energy 0.0 kJ/mol; a = 10.089 Å
   Sm: 8 O at 2.18–2.49 Å
   V: 6 O at 1.95 Å
   O: 0 to 2 V at 1.95 Å, 2 to 4 Sm at 2.18–2.49 Å
2) P-1, 140.9 Å³ per formula unit, relative energy 70.2 kJ/mol; a = 6.808 Å, b = 6.905 Å, c = 12.399 Å, α = 99.6 °, β = 100.8 °, γ = 91.7 °
   Sm: 8 O at 2.30–3.10 Å
   V: 4 to 5 O at 1.71–2.27 Å
   O: 1 to 2 V at 1.71–2.27 Å, 1 to 3 Sm at 2.30–3.10 Å